# Crystal structures (computed, machine-learned potential, ±5 kJ/mol per atom)

### Pb2FeP2O10
Space group P-1 (No. 2), 30 atoms in the conventional cell
Cell: a = 4.596 Å, b = 9.136 Å, c = 10.287 Å, α = 79.16 °, β = 78.61 °, γ = 76.92 °
Fe ×1 at 0.0000 0.0000 0.0000; neighbours 6 O at 1.79–2.08 Å
Fe ×1 at 0.0000 0.5000 0.5000; neighbours 6 O at 1.82–2.10 Å
P ×2 at 0.4095 0.7603 0.5066; neighbours 4 O at 1.50–1.57 Å
P ×2 at 0.4350 0.2610 0.9750; neighbours 4 O at 1.51–1.55 Å
Pb ×2 at 0.2745 0.6285 0.8048; neighbours 7 O at 2.40–2.80 Å
Pb ×2 at 0.0268 0.2273 0.7334; neighbours 6 O at 2.06–2.27 Å
O ×2 at 0.6399 0.6273 0.5726; neighbours 1 P at 1.56 Å, 1 Fe at 1.90 Å, 1 Pb at 2.64 Å
O ×2 at 0.2359 0.1755 0.9229; neighbours 1 P at 1.55 Å, 1 Fe at 2.08 Å, 1 Pb at 2.27 Å
O ×2 at 0.6586 0.1503 0.0593; neighbours 1 P at 1.54 Å, 1 Fe at 1.92 Å, 1 Pb at 2.77 Å
O ×2 at 0.2145 0.6868 0.4371; neighbours 1 P at 1.57 Å, 1 Fe at 2.10 Å, 1 Pb at 2.19 Å
O ×2 at 0.2132 0.8323 0.6214; neighbours 1 P at 1.50 Å, 1 Pb at 2.40 Å
O ×2 at 0.6083 0.3457 0.8500; neighbours 1 P at 1.54 Å, 2 Pb at 2.22–2.70 Å
O ×2 at 0.5734 0.8640 0.3952; neighbours 1 P at 1.53 Å, 1 Pb at 2.14 Å
O ×2 at 0.2461 0.3739 0.0640; neighbours 1 P at 1.51 Å, 2 Pb at 2.51–2.80 Å
O ×2 at 0.8996 0.0300 0.8362; neighbours 1 Fe at 1.79 Å, 1 Pb at 2.06 Å
O ×2 at 0.1084 0.4501 0.6655; neighbours 1 Fe at 1.82 Å, 2 Pb at 2.12–2.68 Å
Volume 203.9 Å³ per formula unit, formation energy -2527 kJ/mol

### TbIr2B2
Space group P4_2/m (No. 84), 10 atoms in the conventional cell
Cell: a = 7.056 Å, c = 3.770 Å
Tb ×2 at 0.5000 0.0000 0.5000; neighbours 6 B at 2.72–3.01 Å, 6 Ir at 3.04 Å, 2 Tb at 3.77 Å
B ×4 at 0.7225 0.3152 0.5000; neighbours 3 Ir at 2.05–2.09 Å, 3 Tb at 2.72–3.01 Å
Ir ×4 at 0.6790 0.6089 0.5000; neighbours 3 B at 2.05–2.09 Å, 5 Ir at 2.82–2.96 Å, 3 Tb at 3.04 Å
Volume 93.9 Å³ per formula unit, formation energy -81 kJ/mol

### As2O5
Space group P4_32_12 (No. 96), 28 atoms in the conventional cell
Cell: a = 8.539 Å, c = 4.603 Å
As ×4 at 0.0980 0.0980 0.5000; neighbours 6 O at 1.78–1.84 Å
As ×4 at 0.7159 0.7159 0.5000; neighbours 4 O at 1.67–1.69 Å
O ×8 at 0.2553 0.4758 0.0760; neighbours 2 As at 1.69–1.82 Å
O ×8 at 0.8446 0.7362 0.2304; neighbours 2 As at 1.67–1.84 Å
O ×4 at 0.9446 0.0554 0.7500; neighbours 2 As at 1.78 Å
Volume 83.9 Å³ per formula unit, formation energy -912 kJ/mol

### Na10La4Ta4Si9S3O48
Space group P1 (No. 1), 234 atoms in the conventional cell
Cell: a = 8.946 Å, b = 16.060 Å, c = 22.310 Å, α = 92.40 °, β = 91.63 °, γ = 90.76 °
Na: neighbours 5 to 8 O at 2.14–3.03 Å, 0 to 1 Si at 2.59 Å
La: neighbours 6 to 9 O at 2.20–3.40 Å
Ta: neighbours 6 O at 1.85–2.56 Å
Si: neighbours 4 O at 1.56–1.75 Å, 0 to 1 Na at 2.59 Å
S: neighbours 4 O at 1.43–1.52 Å
O: neighbours 0 to 1 S at 1.43–1.52 Å, 0 to 3 Na at 2.14–3.03 Å, 0 to 2 La at 2.20–3.40 Å, 0 to 1 Si at 1.56–1.75 Å, 0 to 1 Ta at 1.85–2.56 Å
Volume 1067.0 Å³ per formula unit, formation energy -20937 kJ/mol